Crystal structures (calculated, ±0.03 eV/atom)

### Na9Mg4Nb2P9O36
Space group P1 (No. 1), 120 atoms in the conventional cell
Cell: a = 8.772 Å, b = 12.517 Å, c = 15.216 Å, α = 65.85 °, β = 73.54 °, γ = 89.95 °
Na: neighbours 6 to 10 O at 2.26–3.05 Å
Mg: neighbours 6 O at 1.95–2.18 Å
Nb: neighbours 6 O at 1.88–2.09 Å
P: neighbours 4 O at 1.48–1.63 Å
O: neighbours 1 P at 1.48–1.63 Å, 0 to 1 Nb at 1.88–2.09 Å, 0 to 3 Na at 2.26–3.05 Å, 0 to 1 Mg at 1.95–2.18 Å
Volume 724.6 Å³ per formula unit, formation energy -2.710 eV/atom

### Na2MgNbP3O12
Space group Cc (No. 9), 76 atoms in the conventional cell
Cell: a = 15.122 Å, b = 8.683 Å, c = 8.778 Å, β = 124.37 °
Na ×4 at 0.9907 0.1054 0.2449; neighbours 8 O at 2.34–2.74 Å
Na ×4 at 0.2491 0.2464 0.5249; neighbours 6 O at 2.34–2.76 Å
Mg ×4 at 0.8971 0.7480 0.9387; neighbours 6 O at 1.94–2.10 Å
Nb ×4 at 0.1051 0.2565 0.0612; neighbours 6 O at 1.89–2.06 Å
P ×4 at 0.1424 0.8939 0.2330; neighbours 4 O at 1.48–1.61 Å
P ×4 at 0.8575 0.8912 0.2564; neighbours 4 O at 1.48–1.58 Å
P ×4 at 0.9970 0.4554 0.2388; neighbours 4 O at 1.47–1.60 Å
O ×4 at 0.0466 0.8434 0.0508; neighbours 1 P at 1.49 Å, 1 Mg at 2.06 Å, 1 Na at 2.36 Å
O ×4 at 0.8762 0.8582 0.1108; neighbours 1 P at 1.48 Å, 1 Mg at 1.96 Å, 1 Na at 2.59 Å
O ×4 at 0.9465 0.5564 0.0762; neighbours 1 P at 1.47 Å, 1 Mg at 1.94 Å
O ×4 at 0.9547 0.1754 0.9453; neighbours 1 P at 1.58 Å, 1 Nb at 2.02 Å, 1 Na at 2.44 Å
O ×4 at 0.1234 0.1447 0.8914; neighbours 1 P at 1.61 Å, 1 Nb at 1.92 Å, 1 Na at 2.74 Å
O ×4 at 0.0615 0.4395 0.9204; neighbours 1 P at 1.60 Å, 1 Nb at 1.89 Å
O ×4 at 0.8441 0.9389 0.7685; neighbours 1 P at 1.50 Å, 1 Mg at 2.07 Å, 2 Na at 2.37–2.44 Å
O ×4 at 0.2447 0.1719 0.7767; neighbours 1 P at 1.48 Å, 1 Mg at 2.02 Å, 1 Na at 2.34 Å
O ×4 at 0.9227 0.6533 0.7471; neighbours 1 P at 1.50 Å, 1 Mg at 2.10 Å, 2 Na at 2.34–2.36 Å
O ×4 at 0.1458 0.0743 0.2395; neighbours 1 P at 1.57 Å, 1 Nb at 2.06 Å, 2 Na at 2.39–2.56 Å
O ×4 at 0.7567 0.8058 0.2235; neighbours 1 P at 1.57 Å, 1 Nb at 1.94 Å, 1 Na at 2.76 Å
O ×4 at 0.0882 0.3559 0.2519; neighbours 1 P at 1.58 Å, 1 Nb at 2.02 Å, 2 Na at 2.45–2.61 Å
Volume 237.8 Å³ per formula unit, formation energy -2.697 eV/atom